Relaxed crystal structures (computed, ±1.2 kcal/mol per atom)

Li5Fe5Si7O24
Space group P1 (No. 1), 41 atoms in the conventional cell
Cell: a = 7.578 Å, b = 7.787 Å, c = 9.298 Å, α = 88.05 °, β = 89.87 °, γ = 88.68 °
Li ×1 at 0.5851 0.7168 0.7243; neighbours 4 O at 1.90–2.15 Å
Li ×1 at 0.5217 0.1503 0.1983; neighbours 4 O at 1.96–2.13 Å
Li ×1 at 0.1730 0.4690 0.3412; neighbours 4 O at 1.88–2.02 Å
Li ×1 at 0.1825 0.9665 0.0077; neighbours 4 O at 1.96–2.01 Å
Li ×1 at 0.9238 0.6251 0.0334; neighbours 3 O at 1.88 Å
Fe ×1 at 0.8892 0.3184 0.2374; neighbours 4 O at 1.81–1.89 Å
Fe ×1 at 0.5934 0.8346 0.9952; neighbours 4 O at 1.82–1.89 Å
Fe ×1 at 0.3035 0.8932 0.2785; neighbours 4 O at 1.85 Å
Fe ×1 at 0.2166 0.3630 0.0129; neighbours 4 O at 1.82–1.90 Å
Fe ×1 at 0.1270 0.6698 0.7521; neighbours 4 O at 1.83–1.89 Å
Si ×1 at 0.8720 0.9165 0.2419; neighbours 4 O at 1.62 Å
Si ×1 at 0.8379 0.6291 0.4817; neighbours 4 O at 1.60–1.64 Å
Si ×1 at 0.6934 0.1331 0.7444; neighbours 4 O at 1.61 Å
Si ×1 at 0.6184 0.4215 0.9743; neighbours 4 O at 1.61 Å
Si ×1 at 0.4173 0.5811 0.5056; neighbours 4 O at 1.60–1.63 Å
Si ×1 at 0.3915 0.1793 0.5206; neighbours 4 O at 1.60–1.64 Å
Si ×1 at 0.0979 0.0874 0.7549; neighbours 4 O at 1.60 Å
O ×1 at 0.9355 0.6370 0.6333; neighbours 1 Si at 1.60 Å, 1 Fe at 1.85 Å
O ×1 at 0.9145 0.4771 0.3851; neighbours 1 Si at 1.61 Å, 1 Fe at 1.89 Å, 1 Li at 2.00 Å
O ×1 at 0.7770 0.1052 0.2472; neighbours 1 Si at 1.62 Å, 1 Fe at 1.88 Å, 1 Li at 2.01 Å
O ×1 at 0.8476 0.8130 0.3942; neighbours 2 Si at 1.62 Å
O ×1 at 0.8996 0.1336 0.7002; neighbours 2 Si at 1.62 Å
O ×1 at 0.7921 0.8095 0.1113; neighbours 1 Si at 1.62 Å, 1 Fe at 1.86 Å, 1 Li at 1.89 Å
O ×1 at 0.7904 0.4292 0.0753; neighbours 1 Si at 1.61 Å, 1 Fe at 1.86 Å, 1 Li at 1.88 Å
O ×1 at 0.6279 0.6041 0.5193; neighbours 2 Si at 1.62–1.64 Å, 1 Li at 2.15 Å
O ×1 at 0.6537 0.2982 0.8400; neighbours 2 Si at 1.61 Å
O ×1 at 0.5793 0.6166 0.9136; neighbours 1 Si at 1.62 Å, 1 Fe at 1.89 Å, 1 Li at 1.90 Å
O ×1 at 0.6374 0.9525 0.8201; neighbours 1 Si at 1.62 Å, 1 Fe at 1.87 Å, 1 Li at 2.11 Å
O ×1 at 0.5796 0.1575 0.5982; neighbours 2 Si at 1.60 Å
O ×1 at 0.4184 0.9281 0.1042; neighbours 2 Fe at 1.82–1.85 Å, 2 Li at 2.01–2.13 Å
O ×1 at 0.3949 0.0774 0.3739; neighbours 1 Si at 1.60 Å, 1 Fe at 1.86 Å, 1 Li at 1.97 Å
O ×1 at 0.3616 0.3835 0.4781; neighbours 2 Si at 1.63 Å, 1 Li at 2.00 Å
O ×1 at 0.3253 0.6759 0.3672; neighbours 1 Si at 1.61 Å, 1 Fe at 1.86 Å, 1 Li at 2.02 Å
O ×1 at 0.4574 0.3435 0.0674; neighbours 1 Si at 1.61 Å, 1 Fe at 1.90 Å, 1 Li at 1.96 Å
O ×1 at 0.3455 0.6485 0.6558; neighbours 1 Si at 1.60 Å, 1 Fe at 1.89 Å, 1 Li at 2.01 Å
O ×1 at 0.2281 0.1205 0.6190; neighbours 2 Si at 1.60 Å
O ×1 at 0.0795 0.9293 0.2027; neighbours 1 Si at 1.62 Å, 1 Fe at 1.85 Å, 1 Li at 1.99 Å
O ×1 at 0.1572 0.1880 0.8939; neighbours 1 Si at 1.60 Å, 1 Fe at 1.85 Å, 1 Li at 2.00 Å
O ×1 at 0.1141 0.8922 0.8166; neighbours 1 Si at 1.61 Å, 1 Fe at 1.85 Å, 1 Li at 1.96 Å
O ×1 at 0.1272 0.5621 0.9300; neighbours 2 Fe at 1.82 Å, 1 Li at 1.88 Å
O ×1 at 0.1210 0.3233 0.1912; neighbours 2 Fe at 1.81–1.83 Å, 1 Li at 1.88 Å
Volume 548.2 Å³ per formula unit, formation energy -2398 kcal/mol

---

TaFeSb
Space group F-43m (No. 216), 12 atoms in the conventional cell
Cell: a = 6.257 Å
Ta ×4 at 0.7500 0.7500 0.2500; neighbours 4 Fe at 2.71 Å, 4 Sb at 2.71 Å
Fe ×4 at 0.5000 0.0000 0.5000; neighbours 4 Ta at 2.71 Å, 6 Sb at 3.13 Å
Sb ×4 at 0.0000 0.0000 0.5000; neighbours 4 Ta at 2.71 Å, 6 Fe at 3.13 Å
Volume 61.3 Å³ per formula unit, formation energy 33 kcal/mol

---

V6Si5
Space group Immm (No. 71), 44 atoms in the conventional cell
Cell: a = 4.949 Å, b = 7.971 Å, c = 14.865 Å
V ×4 at 0.5000 0.5000 0.1511; neighbours 7 Si at 2.54–2.70 Å, 8 V at 2.77–3.16 Å
V ×4 at 0.7539 0.0000 0.0000; neighbours 6 V at 2.44–2.89 Å, 6 Si at 2.52–2.76 Å
V ×8 at 0.7500 0.2500 0.2500; neighbours 6 Si at 2.41–2.65 Å, 6 V at 2.47–2.77 Å
V ×8 at 0.5000 0.2166 0.4110; neighbours 6 Si at 2.53–2.60 Å, 8 V at 2.65–3.45 Å
Si ×4 at 0.5000 0.5000 0.3330; neighbours 9 V at 2.54–2.76 Å
Si ×4 at 0.5000 0.0000 0.2861; neighbours 8 V at 2.41–2.64 Å
Si ×4 at 0.7403 0.5000 0.0000; neighbours 2 Si at 2.38–2.57 Å, 6 V at 2.53 Å
Si ×8 at 0.5000 0.1894 0.1061; neighbours 7 V at 2.52–2.60 Å
Volume 146.6 Å³ per formula unit, formation energy -106 kcal/mol